## Mixtures of solids and their lowest-energy products at 0 K (calculated)

GeTe + CdTe: no products of lower energy found

CrN + Tm = Cr + TmN
Formation energies (kcal/mol): CrN -28; Tm 0; Cr 0; TmN -91.
ΔE = 1×(0) + 1×(-91) − 1×(-28) − 1×(0) = -63 ± 6 kcal/mol

SiF4 + RuF3: no products of lower energy found

RuTe2 + CrTe3: no products of lower energy found

2 TlF3 + 3 Mg = 2 Tl + 3 MgF2
Formation energies (kcal/mol): TlF3 -175; Mg 0; Tl 0; MgF2 -269.
ΔE = 2×(0) + 3×(-269) − 2×(-175) − 3×(0) = -457 ± 5 kcal/mol

Rb2Se + Ti: no products of lower energy found

GeI4 + 4 Cs = Ge + 4 CsI
Formation energies (kcal/mol): GeI4 -38.2; Cs 0.0; Ge 0.0; CsI -83.2.
ΔE = 1×(0.0) + 4×(-83.2) − 1×(-38.2) − 4×(0.0) ≈ -295 ± 4 kcal/mol

TlBr3 + TmBr3: no products of lower energy found

3 ZrO2 + 4 Nd = 3 Zr + 2 Nd2O3
Formation energies (kcal/mol): ZrO2 -263; Nd 0; Zr 0; Nd2O3 -432.
ΔE = 3×(0) + 2×(-432) − 3×(-263) − 4×(0) = -75 ± 6 kcal/mol

TiF4 + RhF3: no products of lower energy found

4 PuF4 + Hf → HfF4 + 4 PuF3
Formation energies (kJ/mol): PuF4 -1833; Hf 0; HfF4 -1941; PuF3 -1587.
ΔE = 1×(-1941) + 4×(-1587) − 4×(-1833) − 1×(0) = -957 ± 40 kJ/mol

Na2Se + Mn: no products of lower energy found

WS2 + 2 Sr → W + 2 SrS
Formation energies (kJ/mol): WS2 -259.4; Sr 0.0; W 0.0; SrS -479.6.
ΔE = 1×(0.0) + 2×(-479.6) − 1×(-259.4) − 2×(0.0) ≈ -700 ± 16 kJ/mol

CuBr2 + Pb → Cu + PbBr2
Formation energies (kJ/mol): CuBr2 -124.4; Pb 0.0; Cu 0.0; PbBr2 -264.8.
ΔE = 1×(0.0) + 1×(-264.8) − 1×(-124.4) − 1×(0.0) ≈ -140 ± 8 kJ/mol